Relaxed crystal structures (calculated, from a machine-learned potential, ±5 kJ/mol per atom)

### SmSb2
Space group Cmce (No. 64), 24 atoms in the conventional cell
Cell: a = 6.144 Å, b = 6.037 Å, c = 17.879 Å
Sm ×8; neighbours 9 Sb at 3.11–3.39 Å, 5 Sm at 4.30 Å
Sb ×8; neighbours 4 Sb at 3.02–3.07 Å, 4 Sm at 3.25–3.34 Å
Sb ×8; neighbours 1 Sb at 2.82 Å, 5 Sm at 3.11–3.39 Å
Volume 82.9 Å³ per formula unit, formation energy -279 kJ/mol

### Mg3V
Space group P6_3/mmc (No. 194), 8 atoms in the conventional cell
Cell: a = 6.117 Å, c = 4.938 Å
Mg ×6; neighbours 8 Mg at 2.98–3.14 Å, 4 V at 3.01–3.06 Å
V ×2; neighbours 12 Mg at 3.01–3.06 Å
Volume 80.0 Å³ per formula unit, formation energy 115 kJ/mol

### Ir2Si
Space group P6_3/mmc (No. 194), 6 atoms in the conventional cell
Cell: a = 4.147 Å, c = 5.417 Å
Si ×2; neighbours 11 Ir at 2.39–2.75 Å
Ir ×2; neighbours 5 Si at 2.39–2.71 Å, 6 Ir at 2.75 Å
Ir ×2; neighbours 8 Ir at 2.71–2.75 Å, 6 Si at 2.75 Å
Volume 40.3 Å³ per formula unit, formation energy -76 kJ/mol